# Crystal structure (computed, ±3 kJ/mol per atom)

LiVPO4
Space group Cmcm (No. 63), 28 atoms in the conventional cell
Cell: a = 5.490 Å, b = 8.328 Å, c = 6.084 Å
Li ×4 at 0.5000 0.6650 0.2500; neighbours 4 O at 1.92–2.05 Å
V ×4 at 0.0000 0.5000 0.5000; neighbours 6 O at 2.11–2.16 Å
P ×4 at 0.0000 0.8532 0.2500; neighbours 4 O at 1.52–1.56 Å
O ×8 at 0.0000 0.7510 0.4561; neighbours 1 P at 1.52 Å, 1 Li at 1.92 Å, 1 V at 2.11 Å
O ×8 at 0.7245 0.4684 0.2500; neighbours 1 P at 1.56 Å, 1 Li at 2.05 Å, 2 V at 2.16 Å
Volume 69.5 Å³ per formula unit, formation energy -1737 kJ/mol

---

# Crystal structures (±0.05 eV per atom)

### ZnHg3
Space group Pm-3m (No. 221), 4 atoms in the conventional cell
Cell: a = 4.346 Å
Zn ×1 at 0.5000 0.5000 0.5000; neighbours 12 Hg at 3.07 Å
Hg ×3 at 0.5000 0.0000 0.0000; neighbours 4 Zn at 3.07 Å, 8 Hg at 3.07 Å
Volume 82.1 Å³ per formula unit, formation energy 0.26 eV per formula unit

### MgSn4O8
Space group R-3m (No. 166), 39 atoms in the conventional cell
Cell: a = 6.517 Å, c = 14.751 Å
Mg ×3 at 0.3333 0.6667 0.1667; neighbours 6 O at 2.11 Å
Sn ×9 at 0.5000 0.5000 0.0000; neighbours 6 O at 2.08–2.15 Å
Sn ×3 at 0.6667 0.3333 0.3333; neighbours 6 O at 2.41 Å
O ×18 at 0.1903 0.8097 0.0747; neighbours 3 Sn at 2.08–2.41 Å, 1 Mg at 2.11 Å
O ×6 at 0.3333 0.6667 0.4035; neighbours 3 Sn at 2.15 Å
Volume 180.9 Å³ per formula unit, formation energy -23.28 eV per formula unit